Crystal structures (calculated, ±1.2 kcal/mol per atom)

Na8La3NbSi5SO24
Space group P1 (No. 1), 126 atoms in the conventional cell
Cell: a = 9.209 Å, b = 9.266 Å, c = 22.331 Å, α = 89.88 °, β = 89.80 °, γ = 60.66 °
Na: neighbours 5 to 9 O at 2.23–3.05 Å
La: neighbours 6 to 9 O at 2.22–3.20 Å
Nb: neighbours 6 O at 1.88–2.30 Å
Si: neighbours 4 O at 1.59–1.73 Å
S: neighbours 4 O at 1.46–1.49 Å
O: neighbours 0 to 1 Si at 1.59–1.73 Å, 0 to 4 Na at 2.23–3.05 Å, 0 to 2 La at 2.22–3.20 Å, 0 to 1 S at 1.46–1.49 Å, 0 to 1 Nb at 1.88–2.30 Å
Volume 553.7 Å³ per formula unit, formation energy -2760 kcal/mol

---

MgFe2H2O4
Space group P1 (No. 1), 9 atoms in the conventional cell
Cell: a = 3.109 Å, b = 4.605 Å, c = 5.877 Å, α = 99.60 °, β = 105.00 °, γ = 91.52 °
Mg ×1 at 0.4851 0.9579 0.9444; neighbours 6 O at 2.01–2.23 Å
Fe ×1 at 0.2666 0.2586 0.5642; neighbours 6 O at 1.99–2.49 Å
Fe ×1 at 0.6867 0.6652 0.3832; neighbours 6 O at 1.95–2.56 Å
H ×1 at 0.9958 0.4091 0.9429; neighbours 1 O at 0.97 Å
H ×1 at 0.1501 0.9446 0.2108; neighbours 1 O at 0.99 Å
O ×1 at 0.6122 0.2011 0.3199; neighbours 4 Fe at 1.99–2.56 Å, 1 Mg at 2.23 Å
O ×1 at 0.2778 0.7309 0.6085; neighbours 4 Fe at 1.95–2.49 Å, 1 Mg at 2.01 Å
O ×1 at 0.9383 0.2185 0.8362; neighbours 1 H at 0.97 Å, 2 Mg at 2.11–2.13 Å, 2 Fe at 2.14–2.31 Å
O ×1 at 0.0457 0.7517 0.1065; neighbours 1 H at 0.99 Å, 2 Mg at 2.09–2.14 Å, 2 Fe at 2.28–2.31 Å
Volume 79.9 Å³ per formula unit, formation energy -324 kcal/mol

---

LaVO3
Space group Pm-3m (No. 221), 5 atoms in the conventional cell
Cell: a = 3.887 Å
La ×1 at 0.0000 0.0000 0.0000; neighbours 12 O at 2.75 Å
V ×1 at 0.5000 0.5000 0.5000; neighbours 6 O at 1.94 Å
O ×3 at 0.0000 0.5000 0.5000; neighbours 2 V at 1.94 Å, 4 La at 2.75 Å
Volume 58.7 Å³ per formula unit, formation energy -370 kcal/mol

---

LiCu6OF11
Space group P1 (No. 1), 19 atoms in the conventional cell
Cell: a = 4.692 Å, b = 5.611 Å, c = 8.162 Å, α = 86.36 °, β = 84.40 °, γ = 83.99 °
Li ×1 at 0.7999 0.9387 0.2845; neighbours 4 F at 1.81–1.88 Å
Cu ×1 at 0.0185 0.0135 0.9764; neighbours 5 F at 1.88–2.28 Å
Cu ×1 at 0.5134 0.5123 0.0055; neighbours 1 O at 1.87 Å, 4 F at 1.93–2.34 Å
Cu ×1 at 0.0079 0.3512 0.3137; neighbours 1 O at 1.84 Å, 4 F at 1.95–2.22 Å
Cu ×1 at 0.3541 0.7145 0.3680; neighbours 1 O at 1.81 Å, 4 F at 1.90–2.35 Å
Cu ×1 at 0.5071 0.1852 0.6563; neighbours 5 F at 1.88–2.32 Å
Cu ×1 at 0.0038 0.6768 0.6843; neighbours 5 F at 1.88–2.18 Å
O ×1 at 0.3112 0.5066 0.2139; neighbours 3 Cu at 1.81–1.87 Å
F ×1 at 0.8192 0.2858 0.0839; neighbours 3 Cu at 1.92–2.22 Å
F ×1 at 0.1781 0.0129 0.2593; neighbours 1 Li at 1.85 Å, 2 Cu at 1.98–2.04 Å
F ×1 at 0.7393 0.8304 0.0883; neighbours 1 Li at 1.81 Å, 2 Cu at 1.88–2.34 Å
F ×1 at 0.7176 0.1744 0.4404; neighbours 1 Li at 1.88 Å, 2 Cu at 1.94 Å
F ×1 at 0.7884 0.6481 0.4064; neighbours 1 Li at 1.86 Å, 2 Cu at 2.01–2.08 Å
F ×1 at 0.2231 0.4165 0.5689; neighbours 3 Cu at 1.92–2.35 Å
F ×1 at 0.2860 0.8704 0.5694; neighbours 3 Cu at 1.90–2.32 Å
F ×1 at 0.7212 0.4870 0.7849; neighbours 2 Cu at 1.88–1.97 Å
F ×1 at 0.2958 0.2053 0.8676; neighbours 2 Cu at 1.89 Å
F ×1 at 0.7912 0.9687 0.7481; neighbours 3 Cu at 1.88–2.28 Å
F ×1 at 0.2298 0.7267 0.8989; neighbours 3 Cu at 1.91–2.18 Å
Volume 212.4 Å³ per formula unit, formation energy -794 kcal/mol

---

Tl2Fe2HfMo6O24
Space group P-1 (No. 2), 35 atoms in the conventional cell
Cell: a = 8.295 Å, b = 8.412 Å, c = 8.595 Å, α = 100.25 °, β = 100.53 °, γ = 100.16 °
Hf ×1 at 0.5000 0.5000 0.0000; neighbours 6 O at 2.05–2.08 Å
Tl ×2 at 0.8552 0.8540 0.8273; neighbours 5 O at 2.79–3.10 Å
Fe ×1 at 0.0000 0.5000 0.5000; neighbours 6 O at 1.97–2.01 Å
Fe ×1 at 0.5000 0.0000 0.5000; neighbours 6 O at 1.96–2.01 Å
Mo ×2 at 0.7986 0.3534 0.7951; neighbours 4 O at 1.71–1.82 Å
Mo ×2 at 0.8133 0.7915 0.3670; neighbours 4 O at 1.72–1.79 Å
Mo ×2 at 0.3560 0.8085 0.7808; neighbours 4 O at 1.71–1.80 Å
O ×2 at 0.6897 0.5092 0.8714; neighbours 1 Mo at 1.82 Å, 1 Hf at 2.08 Å, 1 Tl at 3.10 Å
O ×2 at 0.8753 0.6847 0.5232; neighbours 1 Mo at 1.79 Å, 1 Fe at 2.01 Å, 1 Tl at 2.79 Å
O ×2 at 0.5202 0.8887 0.6885; neighbours 1 Mo at 1.79 Å, 1 Fe at 2.01 Å, 1 Tl at 2.90 Å
O ×2 at 0.6461 0.2005 0.6492; neighbours 1 Mo at 1.76 Å, 1 Fe at 1.97 Å
O ×2 at 0.6755 0.6440 0.1979; neighbours 1 Mo at 1.79 Å, 1 Hf at 2.05 Å
O ×2 at 0.2045 0.6603 0.6294; neighbours 1 Mo at 1.76 Å, 1 Fe at 1.98 Å
O ×2 at 0.9566 0.4492 0.7059; neighbours 1 Mo at 1.78 Å, 1 Fe at 1.97 Å
O ×2 at 0.7038 0.9355 0.4487; neighbours 1 Mo at 1.76 Å, 1 Fe at 1.96 Å
O ×2 at 0.4480 0.7126 0.9361; neighbours 1 Mo at 1.80 Å, 1 Hf at 2.05 Å
O ×2 at 0.8882 0.2748 0.9520; neighbours 1 Mo at 1.71 Å, 1 Tl at 3.06 Å
O ×2 at 0.9864 0.8934 0.3144; neighbours 1 Mo at 1.72 Å, 1 Tl at 2.87 Å
O ×2 at 0.2688 0.9635 0.8652; neighbours 1 Mo at 1.71 Å
Volume 566.6 Å³ per formula unit, formation energy -1610 kcal/mol

---

CsUPNO9
Space group P-1 (No. 2), 26 atoms in the conventional cell
Cell: a = 7.071 Å, b = 7.606 Å, c = 9.325 Å, α = 70.39 °, β = 74.62 °, γ = 80.93 °
Cs ×2 at 0.3036 0.6720 0.8101; neighbours 12 O at 3.06–4.03 Å
U ×2 at 0.7402 0.2585 0.6947; neighbours 7 O at 1.78–2.51 Å
P ×2 at 0.7385 0.7065 0.4060; neighbours 4 O at 1.51–1.58 Å
N ×2 at 0.7760 0.8496 0.8417; neighbours 3 O at 1.21–1.27 Å
O ×2 at 0.6894 0.5717 0.5707; neighbours 1 P at 1.52 Å, 1 U at 2.29 Å, 1 Cs at 3.20 Å
O ×2 at 0.6596 0.3001 0.8792; neighbours 1 U at 1.78 Å, 2 Cs at 3.06–3.48 Å
O ×2 at 0.9503 0.6752 0.3242; neighbours 1 P at 1.51 Å, 1 U at 2.27 Å
O ×2 at 0.5962 0.7123 0.3071; neighbours 1 P at 1.52 Å, 1 U at 2.36 Å, 1 Cs at 3.36 Å
O ×2 at 0.6182 0.9361 0.8058; neighbours 1 N at 1.27 Å, 1 U at 2.51 Å, 1 Cs at 3.21 Å
O ×2 at 0.8169 0.2150 0.5110; neighbours 1 U at 1.78 Å, 1 Cs at 3.13 Å
O ×2 at 0.9137 0.9523 0.8178; neighbours 1 N at 1.27 Å, 1 U at 2.51 Å, 1 Cs at 3.21 Å
O ×2 at 0.6869 0.9142 0.4108; neighbours 1 P at 1.58 Å, 2 Cs at 3.13–4.03 Å
O ×2 at 0.7954 0.6802 0.8938; neighbours 1 N at 1.21 Å, 3 Cs at 3.14–3.77 Å
Volume 227.1 Å³ per formula unit, formation energy -603 kcal/mol